# Relaxed crystal structure (calculated, ±1.2 kcal/mol per atom)

K3Al5H42P8O50
Space group R-3c (No. 167), 648 atoms in the conventional cell
Cell: a = 8.638 Å, c = 94.062 Å
K ×18 at 0.2429 0.3333 0.5833
Al ×6 at 0.6667 0.3333 0.5833
Al ×12 at 0.0000 0.0000 0.5486
Al ×12 at 0.6667 0.3333 0.5357
P ×36 at 0.9041 0.2885 0.5601
P ×12 at 0.3333 0.6667 0.5316
H ×36 at 0.4572 0.6145 0.5565
H ×36 at 0.7081 0.8720 0.5329
H ×36 at 0.7854 0.0759 0.5370
H ×36 at 0.4751 0.3387 0.5145
H ×36 at 0.5268 0.5097 0.5249
H ×36 at 0.5817 0.7392 0.5095
H ×36 at 0.7967 0.6957 0.5006
O ×36 at 0.7723 0.2320 0.5722
O ×36 at 0.8214 0.2850 0.5458
O ×36 at 0.0602 0.4824 0.5638
O ×36 at 0.9855 0.1682 0.5596
O ×12 at 0.3333 0.6667 0.5481
O ×36 at 0.3065 0.8206 0.5265
O ×36 at 0.8169 0.9832 0.5358
O ×36 at 0.5314 0.3980 0.5235
O ×36 at 0.6400 0.7687 0.5001
Volume 1012.9 Å³ per formula unit, formation energy -4660 kcal/mol